# Relaxed crystal structure (computed, ±0.7 kcal/mol per atom)

### Li4Ni3Fe5O16
Space group Cm (No. 8), 56 atoms in the conventional cell
Cell: a = 9.861 Å, b = 5.709 Å, c = 9.334 Å, β = 90.34 °
Li ×2 at 0.8308 0.5000 0.8908
Li ×2 at 0.5071 0.5000 0.9963
Li ×2 at 0.5042 0.5000 0.4969
Li ×2 at 0.1606 0.5000 0.3932
Fe ×4 at 0.9165 0.7451 0.2147
Fe ×2 at 0.8317 0.5000 0.4901
Fe ×2 at 0.3306 0.5000 0.7137
Fe ×2 at 0.1714 0.5000 0.9979
Ni ×2 at 0.6710 0.5000 0.2142
Ni ×4 at 0.0840 0.7463 0.7146
O ×4 at 0.9171 0.7635 0.6052
O ×2 at 0.9795 0.5000 0.3490
O ×2 at 0.8275 0.5000 0.1021
O ×2 at 0.5095 0.5000 0.3111
O ×2 at 0.5019 0.5000 0.8080
O ×4 at 0.7502 0.7196 0.3388
O ×2 at 0.3393 0.5000 0.0927
O ×2 at 0.6600 0.5000 0.6069
O ×4 at 0.2417 0.7208 0.8277
O ×2 at 0.1637 0.5000 0.6126
O ×4 at 0.0884 0.7591 0.0992
O ×2 at 0.0193 0.5000 0.8320
Volume 262.7 Å³ per formula unit, formation energy -978 kcal/mol